Relaxed crystal structures (calculated, ±0.05 eV/atom)

RbLiCu2H3S2O10
Space group P1 (No. 1), 19 atoms in the conventional cell
Cell: a = 5.572 Å, b = 6.106 Å, c = 7.501 Å, α = 75.08 °, β = 76.38 °, γ = 68.87 °
Rb ×1; neighbours 10 O at 2.82–3.69 Å
Li ×1; neighbours 4 O at 1.86–2.15 Å
Cu ×1; neighbours 5 O at 1.91–2.25 Å
Cu ×1; neighbours 2 O at 1.86 Å
H ×1; neighbours 1 O at 0.98 Å
H ×1; neighbours 1 O at 0.98 Å
H ×1; neighbours 1 O at 0.97 Å
S ×1; neighbours 4 O at 1.46–1.49 Å
S ×1; neighbours 4 O at 1.46–1.49 Å
O ×1; neighbours 1 S at 1.48 Å, 1 Cu at 1.88 Å, 1 Rb at 2.88 Å
O ×1; neighbours 1 S at 1.49 Å, 1 Cu at 1.99 Å, 1 Rb at 3.00 Å
O ×1; neighbours 1 S at 1.48 Å, 1 Li at 1.97 Å, 1 Rb at 2.82 Å
O ×1; neighbours 1 S at 1.49 Å, 1 Cu at 2.01 Å, 1 Rb at 3.24 Å
O ×1; neighbours 2 H at 0.97–0.98 Å, 1 Cu at 1.97 Å
O ×1; neighbours 1 H at 0.98 Å, 2 Cu at 1.86–1.91 Å, 1 Li at 1.88 Å
O ×1; neighbours 1 S at 1.46 Å, 1 Cu at 2.25 Å, 1 Rb at 3.02 Å
O ×1; neighbours 1 S at 1.47 Å, 1 Li at 2.15 Å, 1 Rb at 2.87 Å
O ×1; neighbours 1 S at 1.46 Å, 1 Li at 1.86 Å, 2 Rb at 2.97–3.69 Å
O ×1; neighbours 1 S at 1.46 Å, 2 Rb at 2.89–3.35 Å
Volume 227.1 Å³ per formula unit, formation energy -1.509 eV/atom

Zr2Cu
Space group C2/m (No. 12), 12 atoms in the conventional cell
Cell: a = 10.619 Å, b = 3.230 Å, c = 8.122 Å, β = 123.93 °
Zr ×4; neighbours 5 Cu at 2.76–3.03 Å, 11 Zr at 3.21–4.05 Å
Zr ×4; neighbours 3 Cu at 2.69–3.18 Å, 13 Zr at 2.93–4.36 Å
Cu ×4; neighbours 3 Cu at 2.51–3.23 Å, 8 Zr at 2.69–3.18 Å
Volume 57.8 Å³ per formula unit, formation energy -0.062 eV/atom


### RbSc3F10
Space group Pmma (No. 51), 28 atoms in the conventional cell
Cell: a = 7.890 Å, b = 7.572 Å, c = 6.564 Å
Rb ×2 at 0.7500 0.0000 0.0126; neighbours 14 F at 2.85–3.51 Å
Sc ×2 at 0.5000 0.5000 0.0000; neighbours 6 F at 2.00–2.03 Å
Sc ×4 at 0.5000 0.2298 0.5000; neighbours 7 F at 2.02–2.10 Å
F ×4 at 0.4795 0.0000 0.3224; neighbours 2 Sc at 2.10 Å, 2 Rb at 2.85–2.95 Å
F ×2 at 0.5000 0.5000 0.5000; neighbours 2 Sc at 2.05 Å
F ×8 at 0.0477 0.6957 0.1975; neighbours 2 Sc at 2.00–2.10 Å, 2 Rb at 3.12–3.51 Å
F ×4 at 0.7500 0.7804 0.4375; neighbours 2 Sc at 2.02 Å, 1 Rb at 3.25 Å
F ×2 at 0.7500 0.5000 0.0758; neighbours 2 Sc at 2.03 Å
Volume 196.1 Å³ per formula unit, formation energy -4.138 eV/atom

### Ca3B2O6
Space group R-3c (No. 167), 66 atoms in the conventional cell
Cell: a = 8.606 Å, c = 11.735 Å
Ca ×18 at 0.0256 0.3333 0.0833; neighbours 8 O at 2.34–2.71 Å
B ×12 at 0.0000 0.0000 0.3826; neighbours 3 O at 1.38 Å
O ×36 at 0.0134 0.1667 0.8851; neighbours 1 B at 1.38 Å, 4 Ca at 2.34–2.71 Å
Volume 125.4 Å³ per formula unit, formation energy -3.251 eV/atom

### Ho7Rh3
Space group P6_3mc (No. 186), 20 atoms in the conventional cell
Cell: a = 9.639 Å, c = 6.079 Å
Ho ×2 at 0.6667 0.3333 0.0447; neighbours 3 Rh at 2.77 Å, 12 Ho at 3.47–3.72 Å
Ho ×6 at 0.8754 0.7509 0.2500; neighbours 4 Rh at 2.81–3.62 Å, 11 Ho at 3.54–3.70 Å
Ho ×6 at 0.4587 0.9174 0.0498; neighbours 4 Rh at 2.79–3.39 Å, 11 Ho at 3.34–3.72 Å
Rh ×6 at 0.1895 0.3789 0.3184; neighbours 9 Ho at 2.77–3.62 Å
Volume 244.6 Å³ per formula unit, formation energy -0.604 eV/atom

### Li6Fe5O12
Space group P1 (No. 1), 46 atoms in the conventional cell
Cell: a = 5.035 Å, b = 8.663 Å, c = 9.684 Å, α = 89.52 °, β = 80.34 °, γ = 89.69 °
Li ×1 at 0.7587 0.2552 0.9974; neighbours 6 O at 2.03–2.26 Å
Li ×1 at 0.7658 0.5804 0.9953; neighbours 6 O at 1.99–2.39 Å
Li ×1 at 0.7481 0.0805 0.4995; neighbours 6 O at 2.03–2.22 Å
Li ×1 at 0.7371 0.7570 0.4991; neighbours 6 O at 2.05–2.16 Å
Li ×1 at 0.7502 0.4182 0.5044; neighbours 6 O at 2.04–2.28 Å
Li ×1 at 0.7568 0.9151 0.9945; neighbours 6 O at 2.03–2.29 Å
Li ×1 at 0.2487 0.0897 0.0015; neighbours 6 O at 2.04–2.19 Å
Li ×1 at 0.2561 0.7418 0.0006; neighbours 6 O at 2.06–2.23 Å
Li ×1 at 0.4953 0.7553 0.2575; neighbours 6 O at 2.03–2.16 Å
Li ×1 at 0.2504 0.2444 0.5041; neighbours 6 O at 2.02–2.29 Å
Li ×1 at 0.2507 0.5956 0.5022; neighbours 6 O at 2.02–2.24 Å
Li ×1 at 0.9983 0.2520 0.2407; neighbours 6 O at 2.07–2.18 Å
Fe ×1 at 0.0097 0.4165 0.7526; neighbours 6 O at 1.97–2.06 Å
Fe ×1 at 0.4945 0.9164 0.7472; neighbours 6 O at 1.96–2.06 Å
Fe ×1 at 0.4999 0.2506 0.7574; neighbours 6 O at 1.98–2.08 Å
Fe ×1 at 0.0039 0.7511 0.7423; neighbours 6 O at 1.97–2.08 Å
Fe ×1 at 0.5001 0.5818 0.7578; neighbours 6 O at 1.98–2.06 Å
Fe ×1 at 0.0035 0.0815 0.7422; neighbours 6 O at 1.98–2.05 Å
Fe ×1 at 0.9903 0.5868 0.2521; neighbours 6 O at 1.85–1.92 Å
Fe ×1 at 0.5008 0.0836 0.2491; neighbours 6 O at 1.80–2.04 Å
Fe ×1 at 0.4867 0.4202 0.2490; neighbours 6 O at 1.86–2.05 Å
Fe ×1 at 0.0045 0.9217 0.2512; neighbours 6 O at 1.78–1.96 Å
O ×1 at 0.8573 0.9164 0.6358; neighbours 3 Fe at 1.96–1.98 Å, 2 Li at 2.07–2.08 Å
O ×1 at 0.8753 0.2508 0.6292; neighbours 3 Fe at 1.99–2.08 Å, 3 Li at 2.04–2.12 Å
O ×1 at 0.8741 0.5837 0.6331; neighbours 3 Fe at 1.98–2.06 Å, 3 Li at 2.07–2.16 Å
O ×1 at 0.6314 0.0817 0.8671; neighbours 3 Fe at 1.98–2.05 Å, 3 Li at 2.06–2.14 Å
O ×1 at 0.6289 0.7485 0.8711; neighbours 3 Fe at 2.00–2.08 Å, 3 Li at 2.06–2.08 Å
O ×1 at 0.9015 0.7493 0.1419; neighbours 2 Fe at 1.86–1.96 Å, 4 Li at 2.06–2.23 Å
O ×1 at 0.6456 0.4150 0.8645; neighbours 3 Fe at 1.97–1.98 Å, 2 Li at 2.03–2.08 Å
O ×1 at 0.8779 0.0624 0.1340; neighbours 2 Fe at 1.84–2.04 Å, 4 Li at 2.03–2.26 Å
O ×1 at 0.8329 0.4358 0.1466; neighbours 2 Fe at 1.86–1.92 Å, 3 Li at 1.99–2.21 Å
O ×1 at 0.6570 0.9314 0.3536; neighbours 2 Fe at 1.86–1.90 Å, 3 Li at 2.03–2.14 Å
O ×1 at 0.6546 0.5778 0.3645; neighbours 2 Fe at 1.85–2.05 Å, 4 Li at 2.04–2.24 Å
O ×1 at 0.5907 0.2495 0.3594; neighbours 2 Fe at 1.90–1.94 Å, 4 Li at 2.02–2.28 Å
O ×1 at 0.3760 0.4172 0.6356; neighbours 3 Fe at 2.00–2.03 Å, 3 Li at 2.09–2.16 Å
O ×1 at 0.3786 0.7448 0.6356; neighbours 3 Fe at 1.99 Å, 2 Li at 2.02–2.05 Å
O ×1 at 0.3772 0.0897 0.6367; neighbours 3 Fe at 1.98 Å, 2 Li at 2.02–2.10 Å
O ×1 at 0.4025 0.2338 0.1384; neighbours 2 Fe at 1.80–2.03 Å, 3 Li at 2.07–2.11 Å
O ×1 at 0.1269 0.5879 0.8633; neighbours 3 Fe at 1.98 Å, 2 Li at 2.04–2.07 Å
O ×1 at 0.1249 0.2432 0.8639; neighbours 3 Fe at 1.98–2.00 Å, 2 Li at 2.04–2.07 Å
O ×1 at 0.1287 0.9146 0.8631; neighbours 3 Fe at 1.99–2.02 Å, 3 Li at 2.08–2.19 Å
O ×1 at 0.3541 0.9255 0.1440; neighbours 2 Fe at 1.89–1.93 Å, 4 Li at 2.03–2.29 Å
O ×1 at 0.3420 0.5739 0.1482; neighbours 2 Fe at 1.86–1.89 Å, 3 Li at 2.12–2.39 Å
O ×1 at 0.1183 0.0654 0.3572; neighbours 2 Fe at 1.78–2.04 Å, 3 Li at 2.11–2.29 Å
O ×1 at 0.1398 0.4322 0.3583; neighbours 2 Fe at 1.89–1.91 Å, 4 Li at 2.13–2.27 Å
O ×1 at 0.0937 0.7471 0.3571; neighbours 2 Fe at 1.86–1.91 Å, 3 Li at 2.07–2.16 Å
Volume 208.2 Å³ per formula unit, formation energy -1.813 eV/atom

### Li8Fe7P8O32
Space group Pc (No. 7), 110 atoms in the conventional cell
Cell: a = 10.158 Å, b = 9.364 Å, c = 15.621 Å, β = 130.39 °
Li ×2 at 0.3903 0.1183 0.3752; neighbours 6 O at 1.94–2.35 Å
Li ×2 at 0.1021 0.1362 0.1236; neighbours 6 O at 1.94–2.33 Å
Li ×2 at 0.3929 0.6269 0.3807; neighbours 6 O at 2.04–2.29 Å
Li ×2 at 0.8431 0.1384 0.8802; neighbours 5 O at 1.89–2.48 Å
Li ×2 at 0.1220 0.6274 0.1215; neighbours 6 O at 2.01–2.20 Å
Li ×2 at 0.6306 0.1188 0.6213; neighbours 6 O at 1.94–2.34 Å
Li ×2 at 0.8740 0.6324 0.8766; neighbours 6 O at 2.04–2.24 Å
Li ×2 at 0.6334 0.6330 0.6194; neighbours 6 O at 2.06–2.35 Å
Fe ×2 at 0.7232 0.3636 0.4994; neighbours 6 O at 2.03–2.21 Å
Fe ×2 at 0.2190 0.3616 0.0015; neighbours 6 O at 2.04–2.23 Å
Fe ×2 at 0.2132 0.8744 0.0002; neighbours 6 O at 1.95–2.18 Å
Fe ×2 at 0.5322 0.1092 0.2523; neighbours 6 O at 2.01–2.23 Å
Fe ×2 at 0.0255 0.1164 0.7464; neighbours 6 O at 1.94–2.13 Å
Fe ×2 at 0.5311 0.6125 0.2520; neighbours 6 O at 2.03–2.41 Å
Fe ×2 at 0.0326 0.6107 0.7493; neighbours 6 O at 2.04–2.40 Å
P ×2 at 0.3469 0.3337 0.2522; neighbours 4 O at 1.52–1.55 Å
P ×2 at 0.3408 0.8344 0.2484; neighbours 4 O at 1.52–1.58 Å
P ×2 at 0.8445 0.3327 0.7493; neighbours 4 O at 1.51–1.57 Å
P ×2 at 0.8511 0.8337 0.7500; neighbours 4 O at 1.52–1.58 Å
P ×2 at 0.4010 0.5873 0.0018; neighbours 4 O at 1.53–1.55 Å
P ×2 at 0.4011 0.0846 0.9972; neighbours 4 O at 1.49–1.59 Å
P ×2 at 0.9144 0.5799 0.4999; neighbours 4 O at 1.49–1.56 Å
P ×2 at 0.9043 0.0824 0.5007; neighbours 4 O at 1.52–1.56 Å
O ×2 at 0.0461 0.9814 0.0002; neighbours 1 P at 1.56 Å, 1 Fe at 1.97 Å, 2 Li at 2.17–2.22 Å
O ×2 at 0.0507 0.4914 0.9987; neighbours 1 P at 1.55 Å, 2 Li at 2.01–2.04 Å, 1 Fe at 2.08 Å
O ×2 at 0.5438 0.4679 0.5022; neighbours 1 P at 1.54 Å, 1 Fe at 2.09 Å, 2 Li at 2.10 Å
O ×2 at 0.5350 0.9854 0.4990; neighbours 1 P at 1.49 Å, 2 Li at 1.94 Å
O ×2 at 0.3461 0.4957 0.2517; neighbours 1 P at 1.52 Å, 2 Li at 2.13–2.20 Å, 1 Fe at 2.17 Å
O ×2 at 0.3461 0.9961 0.2513; neighbours 1 P at 1.52 Å, 2 Li at 2.03–2.33 Å, 1 Fe at 2.16 Å
O ×2 at 0.8458 0.4936 0.7486; neighbours 1 P at 1.51 Å, 1 Fe at 2.19 Å, 2 Li at 2.19–2.24 Å
O ×2 at 0.8567 0.9972 0.7461; neighbours 1 P at 1.53 Å, 1 Fe at 2.04 Å, 1 Li at 2.14 Å
O ×2 at 0.5214 0.2670 0.3548; neighbours 1 P at 1.55 Å, 2 Fe at 2.03–2.23 Å, 1 Li at 2.09 Å
O ×2 at 0.3190 0.2680 0.1506; neighbours 1 P at 1.55 Å, 2 Fe at 2.04–2.23 Å, 1 Li at 2.31 Å
O ×2 at 0.8185 0.2617 0.6481; neighbours 1 P at 1.57 Å, 2 Fe at 2.08–2.11 Å, 1 Li at 2.14 Å
O ×2 at 0.5072 0.7572 0.3406; neighbours 1 P at 1.52 Å, 1 Li at 2.04 Å, 1 Fe at 2.06 Å
O ×2 at 0.2898 0.7737 0.1363; neighbours 1 P at 1.58 Å, 2 Fe at 1.97–2.41 Å, 1 Li at 2.08 Å
O ×2 at 0.0217 0.2653 0.8482; neighbours 1 P at 1.56 Å, 2 Fe at 2.08–2.13 Å, 1 Li at 2.48 Å
O ×2 at 0.8343 0.7558 0.6583; neighbours 1 P at 1.52 Å, 1 Fe at 2.05 Å, 1 Li at 2.06 Å
O ×2 at 0.0239 0.7749 0.8631; neighbours 1 P at 1.58 Å, 2 Fe at 1.95–2.40 Å, 1 Li at 2.14 Å
O ×2 at 0.4141 0.0178 0.0952; neighbours 1 P at 1.58 Å, 2 Fe at 2.06–2.09 Å, 1 Li at 2.34 Å
O ×2 at 0.2178 0.0211 0.8938; neighbours 1 P at 1.59 Å, 2 Fe at 2.02–2.18 Å, 1 Li at 2.35 Å
O ×2 at 0.9525 0.0245 0.6106; neighbours 1 P at 1.55 Å, 1 Fe at 1.94 Å, 1 Li at 2.05 Å
O ×2 at 0.4348 0.5186 0.1046; neighbours 1 P at 1.55 Å, 2 Fe at 2.03–2.23 Å, 1 Li at 2.35 Å
O ×2 at 0.2303 0.5176 0.8989; neighbours 1 P at 1.55 Å, 2 Fe at 2.04–2.23 Å, 1 Li at 2.29 Å
O ×2 at 0.9420 0.5115 0.6017; neighbours 1 P at 1.56 Å, 2 Fe at 2.07–2.19 Å, 1 Li at 2.10 Å
O ×2 at 0.7349 0.0198 0.3972; neighbours 1 P at 1.52 Å, 1 Li at 1.96 Å, 1 Fe at 2.01 Å
O ×2 at 0.7376 0.5148 0.3975; neighbours 1 P at 1.56 Å, 2 Fe at 2.05–2.21 Å, 1 Li at 2.12 Å
O ×2 at 0.3899 0.7501 0.0018; neighbours 1 P at 1.53 Å, 1 Fe at 2.13 Å, 2 Li at 2.25–2.33 Å
O ×2 at 0.4010 0.2465 0.9988; neighbours 1 P at 1.52 Å, 2 Li at 2.15 Å, 1 Fe at 2.16 Å
O ×2 at 0.9264 0.7387 0.5017; neighbours 1 P at 1.49 Å, 2 Li at 1.89–1.94 Å
O ×2 at 0.9052 0.2455 0.5002; neighbours 1 P at 1.53 Å, 2 Li at 2.08–2.11 Å, 1 Fe at 2.15 Å
O ×2 at 0.7047 0.7316 0.2479; neighbours 1 P at 1.53 Å, 2 Li at 1.99–2.12 Å, 1 Fe at 2.12 Å
O ×2 at 0.7052 0.2194 0.2469; neighbours 1 P at 1.54 Å, 1 Fe at 2.09 Å, 2 Li at 2.11 Å
O ×2 at 0.2005 0.2242 0.7521; neighbours 1 P at 1.56 Å, 1 Fe at 2.00 Å, 2 Li at 2.15–2.17 Å
O ×2 at 0.2099 0.7302 0.7543; neighbours 1 P at 1.53 Å, 2 Li at 2.01–2.11 Å, 1 Fe at 2.08 Å
Volume 565.9 Å³ per formula unit, formation energy -2.373 eV/atom

### Li2SrSiO4
Space group P3_121 (No. 152), 24 atoms in the conventional cell
Cell: a = 4.993 Å, c = 12.383 Å
Sr ×3 at 0.4180 0.0000 0.8333; neighbours 8 O at 2.54–2.64 Å
Li ×6 at 0.6635 0.5909 0.7458; neighbours 4 O at 1.93–2.00 Å
Si ×3 at 0.2778 0.0000 0.3333; neighbours 4 O at 1.63 Å
O ×6 at 0.5494 0.5139 0.1065; neighbours 1 Si at 1.63 Å, 2 Li at 1.95–1.98 Å, 2 Sr at 2.63 Å
O ×6 at 0.0684 0.7614 0.9963; neighbours 1 Si at 1.64 Å, 2 Li at 1.93–2.00 Å, 2 Sr at 2.54–2.63 Å
Volume 89.1 Å³ per formula unit, formation energy -3.024 eV/atom